# Crystal structures (calculated, machine-learned potential, ±0.03 eV/atom)

### ZnS
Space group P1 (No. 1), 100 atoms in the conventional cell
Cell: a = 12.293 Å, b = 12.554 Å, c = 13.878 Å, α = 88.09 °, β = 89.70 °, γ = 83.54 °
Zn: neighbours 1 to 4 S at 2.22–2.80 Å, 0 to 3 Zn at 2.36–2.48 Å
S: neighbours 0 to 2 S at 2.06–2.12 Å, 1 to 4 Zn at 2.22–2.80 Å
Volume 42.5 Å³ per formula unit, formation energy -0.503 eV/atom

### Ag2Co6La7SmO24
Space group P1 (No. 1), 40 atoms in the conventional cell
Cell: a = 7.628 Å, b = 7.867 Å, c = 7.925 Å, α = 91.13 °, β = 90.37 °, γ = 90.26 °
La ×1 at 0.2527 0.2608 0.7152; neighbours 11 O at 2.40–3.40 Å
La ×1 at 0.7513 0.2253 0.7808; neighbours 10 O at 2.40–3.39 Å
La ×1 at 0.2483 0.7796 0.7347; neighbours 11 O at 2.37–3.38 Å
La ×1 at 0.7497 0.7246 0.7709; neighbours 12 O at 2.43–3.30 Å
La ×1 at 0.7518 0.2199 0.2655; neighbours 11 O at 2.37–3.39 Å
La ×1 at 0.2491 0.7762 0.2254; neighbours 12 O at 2.41–3.38 Å
La ×1 at 0.7478 0.7376 0.2798; neighbours 12 O at 2.38–3.39 Å
Sm ×1 at 0.2507 0.2849 0.2237; neighbours 9 O at 2.38–3.28 Å
Co ×1 at 0.0022 0.0015 0.0027; neighbours 6 O at 1.93–2.10 Å
Co ×1 at 0.4991 0.0014 0.0030; neighbours 6 O at 1.87–1.97 Å
Co ×1 at 0.0017 0.4991 0.0001; neighbours 6 O at 1.85–1.98 Å
Co ×1 at 0.0008 0.0011 0.4991; neighbours 6 O at 1.89–1.96 Å
Co ×1 at 0.4996 0.0011 0.4986; neighbours 6 O at 1.93–2.10 Å
Co ×1 at 0.4978 0.4985 0.4973; neighbours 6 O at 1.85–1.97 Å
Ag ×1 at 0.5000 0.5006 0.9981; neighbours 6 O at 2.08–2.26 Å
Ag ×1 at 0.9998 0.4983 0.4988; neighbours 6 O at 2.10–2.23 Å
O ×1 at 0.0301 0.0415 0.7424; neighbours 2 Co at 1.96–2.10 Å, 4 La at 2.43–3.29 Å
O ×1 at 0.4693 0.0385 0.7597; neighbours 2 Co at 1.97–2.10 Å, 4 La at 2.44–3.28 Å
O ×1 at 0.9521 0.4618 0.7732; neighbours 1 Co at 1.85 Å, 1 Ag at 2.23 Å, 4 La at 2.41–3.38 Å
O ×1 at 0.5546 0.4541 0.7210; neighbours 1 Co at 1.86 Å, 1 Ag at 2.26 Å, 3 La at 2.40–2.75 Å
O ×1 at 0.9684 0.9567 0.2593; neighbours 2 Co at 1.94–2.09 Å, 3 La at 2.41–2.66 Å
O ×1 at 0.5320 0.9597 0.2433; neighbours 2 Co at 1.95–2.06 Å, 3 La at 2.43–2.64 Å
O ×1 at 0.0549 0.5334 0.2259; neighbours 1 Co at 1.85 Å, 1 Ag at 2.23 Å, 3 La at 2.41–3.39 Å, 1 Sm at 2.47 Å
O ×1 at 0.4390 0.5379 0.2745; neighbours 1 Co at 1.85 Å, 1 Ag at 2.26 Å, 2 La at 2.41–2.83 Å, 1 Sm at 2.47 Å
O ×1 at 0.9619 0.2574 0.0423; neighbours 2 Co at 1.96–2.06 Å, 2 La at 2.42–2.62 Å, 1 Sm at 2.63 Å
O ×1 at 0.5373 0.2334 0.0452; neighbours 1 Co at 1.87 Å, 1 Ag at 2.16 Å, 3 La at 2.39–3.40 Å, 1 Sm at 2.64 Å
O ×1 at 0.0422 0.7438 0.9621; neighbours 2 Co at 1.98–2.07 Å, 4 La at 2.42–3.39 Å
O ×1 at 0.4563 0.7689 0.9621; neighbours 1 Co at 1.88 Å, 1 Ag at 2.16 Å, 4 La at 2.40–3.36 Å
O ×1 at 0.0510 0.2303 0.4463; neighbours 1 Co at 1.90 Å, 1 Ag at 2.18 Å, 1 Sm at 2.38 Å, 2 La at 2.63–2.69 Å
O ×1 at 0.4534 0.2561 0.4509; neighbours 2 Co at 1.96–2.08 Å, 1 Sm at 2.38 Å, 2 La at 2.60–2.73 Å
O ×1 at 0.9556 0.7693 0.5432; neighbours 1 Co at 1.89 Å, 1 Ag at 2.18 Å, 4 La at 2.43–3.38 Å
O ×1 at 0.5391 0.7431 0.5384; neighbours 2 Co at 1.97–2.08 Å, 4 La at 2.44–3.33 Å
O ×1 at 0.2498 0.0373 0.0415; neighbours 2 Co at 1.93–1.95 Å, 1 Sm at 2.40 Å, 3 La at 2.54–3.16 Å
O ×1 at 0.7506 0.9706 0.9702; neighbours 2 Co at 1.95 Å, 4 La at 2.47–3.09 Å
O ×1 at 0.2366 0.4392 0.9640; neighbours 1 Co at 1.88 Å, 1 Ag at 2.08 Å, 3 La at 2.40–3.33 Å, 1 Sm at 2.41 Å
O ×1 at 0.7651 0.5537 0.0377; neighbours 1 Co at 1.88 Å, 1 Ag at 2.08 Å, 4 La at 2.38–3.26 Å
O ×1 at 0.2501 0.9582 0.4818; neighbours 2 Co at 1.93 Å, 3 La at 2.46–2.99 Å
O ×1 at 0.7498 0.0440 0.5228; neighbours 2 Co at 1.94 Å, 4 La at 2.47–3.22 Å
O ×1 at 0.2650 0.5295 0.5635; neighbours 1 Co at 1.87 Å, 1 Ag at 2.10 Å, 3 La at 2.37–3.34 Å, 1 Sm at 3.28 Å
O ×1 at 0.7332 0.4710 0.4348; neighbours 1 Co at 1.88 Å, 1 Ag at 2.10 Å, 4 La at 2.37–3.39 Å
Volume 475.4 Å³ per formula unit, formation energy -2.349 eV/atom

### Li7CoMn4O12
Space group Cm (No. 8), 48 atoms in the conventional cell
Cell: a = 15.444 Å, b = 2.838 Å, c = 11.586 Å, β = 124.28 °
Li ×2 at 0.1565 0.5000 0.2268; neighbours 6 O at 1.91–2.32 Å
Li ×2 at 0.5263 0.5000 0.7780; neighbours 5 O at 1.93–2.19 Å
Li ×2 at 0.3086 0.0000 0.2181; neighbours 5 O at 1.97–2.24 Å
Li ×2 at 0.6794 0.0000 0.7652; neighbours 6 O at 1.93–2.29 Å
Li ×2 at 0.4898 0.5000 0.2349; neighbours 6 O at 1.93–2.27 Å
Li ×2 at 0.8428 0.5000 0.7692; neighbours 6 O at 1.97–2.29 Å
Li ×2 at 0.1652 0.5000 0.0028; neighbours 6 O at 2.00–2.22 Å
Mn ×2 at 0.0049 0.0000 0.0021; neighbours 6 O at 1.84–1.97 Å
Mn ×2 at 0.5024 0.5000 0.5073; neighbours 6 O at 1.92–2.22 Å
Mn ×2 at 0.3283 0.0000 0.4917; neighbours 6 O at 1.91–2.20 Å
Mn ×2 at 0.6667 0.0000 0.5012; neighbours 6 O at 1.90–1.92 Å
Co ×2 at 0.8169 0.5000 0.9939; neighbours 6 O at 1.79–2.35 Å
O ×2 at 0.5005 0.0000 0.1113; neighbours 2 Mn at 1.93 Å, 3 Li at 1.99–2.09 Å, 1 Co at 2.35 Å
O ×2 at 0.3164 0.5000 0.5969; neighbours 3 Mn at 1.92–1.95 Å, 2 Li at 2.29 Å
O ×2 at 0.1487 0.0000 0.1111; neighbours 1 Mn at 1.84 Å, 5 Li at 1.91–2.05 Å
O ×2 at 0.5001 0.0000 0.6167; neighbours 3 Mn at 1.92–2.19 Å, 3 Li at 2.19–2.29 Å
O ×2 at 0.3388 0.5000 0.1280; neighbours 4 Li at 1.93–2.22 Å, 2 Co at 1.99 Å
O ×2 at 0.6754 0.5000 0.6175; neighbours 3 Mn at 1.91–2.22 Å, 3 Li at 2.16–2.20 Å
O ×2 at 0.3300 0.5000 0.3824; neighbours 3 Mn at 1.91–2.20 Å, 3 Li at 2.23 Å
O ×2 at 0.6772 0.5000 0.8762; neighbours 1 Co at 1.79 Å, 5 Li at 1.93–2.12 Å
O ×2 at 0.5172 0.0000 0.4052; neighbours 3 Mn at 1.92–1.94 Å, 2 Li at 2.27 Å
O ×2 at 0.8504 0.0000 0.8927; neighbours 3 Li at 1.97–2.18 Å, 1 Mn at 1.97 Å, 2 Co at 2.08 Å
O ×2 at 0.6574 0.5000 0.3856; neighbours 3 Mn at 1.90–2.20 Å, 3 Li at 2.16–2.32 Å
O ×2 at 0.4996 0.0000 0.8852; neighbours 2 Mn at 1.93 Å, 4 Li at 2.00–2.11 Å
Volume 209.8 Å³ per formula unit, formation energy -2.043 eV/atom


# Crystal structure (±3 kJ/mol per atom)

### W4NO12
Space group P31m (No. 157), 51 atoms in the conventional cell
Cell: a = 7.376 Å, c = 15.272 Å
W ×3 at 0.0000 0.5334 0.3669; neighbours 6 O at 1.77–2.08 Å
W ×3 at 0.0000 0.5332 0.8668; neighbours 6 O at 1.77–2.08 Å
W ×3 at 0.0000 0.4661 0.6168; neighbours 6 O at 1.77–2.08 Å
W ×3 at 0.0000 0.4664 0.1169; neighbours 6 O at 1.77–2.08 Å
N ×1 at 0.0000 0.0000 0.9985
N ×1 at 0.0000 0.0000 0.7486
N ×1 at 0.0000 0.0000 0.2483
O ×3 at 0.0000 0.4958 0.5016; neighbours 2 W at 1.77–2.08 Å
O ×3 at 0.0000 0.4959 0.0016; neighbours 2 W at 1.77–2.08 Å
O ×3 at 0.0000 0.5036 0.7516; neighbours 2 W at 1.77–2.08 Å
O ×3 at 0.0000 0.5037 0.2517; neighbours 2 W at 1.77–2.08 Å
O ×6 at 0.7826 0.5757 0.3788; neighbours 2 W at 1.79–2.06 Å
O ×6 at 0.7827 0.5757 0.8787; neighbours 2 W at 1.79–2.06 Å
O ×6 at 0.2165 0.4235 0.6287; neighbours 2 W at 1.78–2.07 Å
O ×6 at 0.2164 0.4235 0.1288; neighbours 2 W at 1.79–2.07 Å
Volume 239.9 Å³ per formula unit, formation energy -2915 kJ/mol